## Relaxed crystal structures (computed, ±0.05 eV/atom)

### KMg14Sb
Space group P-6m2 (No. 187), 16 atoms in the conventional cell
Cell: a = 6.525 Å, c = 10.556 Å
K ×1 at 0.6667 0.3333 0.0000
Mg ×3 at 0.6750 0.8375 0.0000
Mg ×3 at 0.6564 0.8282 0.5000
Mg ×6 at 0.8378 0.1622 0.2629
Mg ×2 at 0.3333 0.6667 0.2443
Sb ×1 at 0.6667 0.3333 0.5000
Volume 389.3 Å³ per formula unit, formation energy 0.059 eV/atom

### KMg6Sb
Space group P1 (No. 1), 8 atoms in the conventional cell
Cell: a = 4.844 Å, b = 6.382 Å, c = 7.247 Å, α = 80.76 °, β = 89.81 °, γ = 89.87 °
K ×1 at 0.0013 0.1638 0.5247
Mg ×1 at 0.0011 0.6970 0.2182
Mg ×1 at 0.9979 0.1608 0.0338
Mg ×1 at 0.9990 0.6330 0.7586
Mg ×1 at 0.4990 0.8523 0.9337
Mg ×1 at 0.4986 0.3494 0.8270
Mg ×1 at 0.5004 0.7131 0.4929
Sb ×1 at 0.5026 0.4307 0.2111
Volume 221.1 Å³ per formula unit, formation energy 0.004 eV/atom

### KMg6Si
Space group Pm (No. 6), 8 atoms in the conventional cell
Cell: a = 6.277 Å, b = 4.142 Å, c = 8.181 Å, β = 100.22 °
K ×1 at 0.7742 0.5000 0.5577
Mg ×1 at 0.4028 0.5000 0.1287
Mg ×1 at 0.9016 0.5000 0.1591
Mg ×1 at 0.3064 0.5000 0.7024
Mg ×1 at 0.0985 0.0000 0.9268
Mg ×1 at 0.6067 0.0000 0.9049
Mg ×1 at 0.2549 0.0000 0.3816
Si ×1 at 0.6548 0.0000 0.2388
Volume 209.3 Å³ per formula unit, formation energy 0.122 eV/atom

### KMg14Si
Space group P-6m2 (No. 187), 16 atoms in the conventional cell
Cell: a = 6.447 Å, c = 10.434 Å
K ×1 at 0.0000 0.0000 0.0000
Mg ×3 at 0.0097 0.5049 0.0000
Mg ×3 at 0.9881 0.4941 0.5000
Mg ×6 at 0.1661 0.8339 0.2713
Mg ×2 at 0.6667 0.3333 0.2425
Si ×1 at 0.0000 0.0000 0.5000
Volume 375.5 Å³ per formula unit, formation energy 0.127 eV/atom

### KMg14Sn
Space group Amm2 (No. 38), 32 atoms in the conventional cell
Cell: a = 10.463 Å, b = 6.557 Å, c = 11.243 Å
K ×2 at 0.0000 0.0000 0.8369
Mg ×2 at 0.5000 0.5000 0.8304
Mg ×2 at 0.5000 0.0000 0.8334
Mg ×4 at 0.0000 0.2393 0.5839
Mg ×4 at 0.5000 0.2542 0.5838
Mg ×8 at 0.2598 0.2445 0.4169
Mg ×4 at 0.2411 0.5000 0.6646
Mg ×4 at 0.2623 0.0000 0.6618
Sn ×2 at 0.0000 0.5000 0.8416
Volume 385.6 Å³ per formula unit, formation energy 0.053 eV/atom

### KMg6Sn
Space group Pm (No. 6), 8 atoms in the conventional cell
Cell: a = 5.657 Å, b = 4.955 Å, c = 7.653 Å, β = 91.89 °
K ×1 at 0.3122 0.5000 0.5118
Mg ×1 at 0.6447 0.0000 0.9925
Mg ×1 at 0.1617 0.0000 0.1973
Mg ×1 at 0.8022 0.0000 0.4874
Mg ×1 at 0.8183 0.5000 0.7825
Mg ×1 at 0.3225 0.5000 0.9978
Mg ×1 at 0.8108 0.5000 0.2241
Sn ×1 at 0.1277 0.0000 0.8066
Volume 214.4 Å³ per formula unit, formation energy 0.045 eV/atom

### K2Mg5Sn3
Space group I4/mmm (No. 139), 20 atoms in the conventional cell
Cell: a = 4.941 Å, c = 23.091 Å
K ×4 at 0.5000 0.5000 0.3003
Mg ×8 at 0.5000 0.0000 0.4191
Mg ×2 at 0.0000 0.0000 0.5000
Sn ×2 at 0.0000 0.0000 0.0000
Sn ×4 at 0.0000 0.0000 0.3582
Volume 281.9 Å³ per formula unit, formation energy −0.265 eV/atom

### K3Mg18Sn11
Space group P6_3/m (No. 176), 64 atoms in the conventional cell
Cell: a = 11.800 Å, c = 13.633 Å
K ×4 at 0.6667 0.3333 0.0825
K ×2 at 0.3333 0.6667 0.2500
Mg ×6 at 0.1107 0.8545 0.2500
Mg ×12 at 0.8522 0.7296 0.0828
Mg ×6 at 0.6258 0.5663 0.2500
Mg ×12 at 0.0577 0.6235 0.0839
Sn ×4 at 0.0000 0.0000 0.1388
Sn ×12 at 0.2957 0.8868 0.0841
Sn ×6 at 0.8854 0.5866 0.2500
Volume 821.9 Å³ per formula unit, formation energy −0.285 eV/atom